Relaxed crystal structures (computed, from a machine-learned potential, ±0.05 eV per atom)

TiReN3
Space group R3c (No. 161), 30 atoms in the conventional cell
Cell: a = 5.061 Å, c = 14.047 Å
Ti ×6 at 0.6667 0.3333 0.3380; neighbours 6 N at 2.02–2.12 Å, 1 Re at 2.76 Å
Re ×6 at 0.3333 0.6667 0.3679; neighbours 6 N at 1.94–2.10 Å, 1 Ti at 2.76 Å
N ×18 at 0.6917 0.0153 0.6041; neighbours 2 Re at 1.94–2.10 Å, 2 Ti at 2.02–2.12 Å
Volume 51.9 Å³ per formula unit, formation energy -2.22 eV per formula unit
Same arrangement of atoms: CrVO3

WReN3
Space group P-1 (No. 2), 20 atoms in the conventional cell
Cell: a = 3.787 Å, b = 7.387 Å, c = 7.828 Å, α = 99.60 °, β = 93.82 °, γ = 98.50 °
Re ×2 at 0.0999 0.4365 0.2933; neighbours 6 N at 1.94–2.27 Å, 1 Re at 2.72 Å, 2 W at 2.79–2.87 Å
Re ×2 at 0.7338 0.8940 0.8607; neighbours 6 N at 2.00–2.10 Å, 1 Re at 2.72 Å, 1 W at 2.79 Å
W ×2 at 0.5277 0.2109 0.5249; neighbours 6 N at 1.99–2.12 Å, 2 W at 2.84 Å, 1 Re at 2.87 Å
W ×2 at 0.0704 0.2369 0.8007; neighbours 6 N at 1.95–2.19 Å, 2 Re at 2.79 Å, 2 W at 2.84 Å
N ×2 at 0.7585 0.0092 0.6328; neighbours 3 W at 1.99–2.10 Å, 1 Re at 2.10 Å
N ×2 at 0.0886 0.3190 0.0513; neighbours 2 Re at 1.94–2.00 Å, 1 W at 1.95 Å
N ×2 at 0.2656 0.0098 0.8793; neighbours 3 Re at 2.04–2.08 Å, 1 W at 2.10 Å
N ×2 at 0.0603 0.3354 0.5514; neighbours 3 W at 2.07–2.19 Å, 2 Re at 2.10–2.27 Å
N ×2 at 0.4373 0.6746 0.6985; neighbours 3 Re at 2.02–2.09 Å, 1 W at 2.07 Å
N ×2 at 0.5992 0.3407 0.7783; neighbours 3 W at 2.04–2.07 Å, 1 Re at 2.04 Å
Volume 53.1 Å³ per formula unit, formation energy 0.68 eV per formula unit

RhN
Space group P6_3mc (No. 186), 4 atoms in the conventional cell
Cell: a = 2.928 Å, c = 5.560 Å
Rh ×2 at 0.0000 0.0000 0.9691; neighbours 6 N at 1.99–2.42 Å
N ×2 at 0.6667 0.3333 0.7809; neighbours 6 Rh at 1.99–2.42 Å
Volume 20.6 Å³ per formula unit, formation energy 1.45 eV per formula unit
Same arrangement of atoms: TcN, PbS

RhN2
Space group P2_1/c (No. 14), 12 atoms in the conventional cell
Cell: a = 4.844 Å, b = 4.841 Å, c = 4.863 Å, β = 108.61 °
Rh ×4 at 0.7615 0.0006 0.7708; neighbours 6 N at 2.04–2.10 Å, 1 Rh at 2.65 Å
N ×4 at 0.8101 0.4103 0.6986; neighbours 1 N at 1.33 Å, 3 Rh at 2.04–2.08 Å
N ×4 at 0.6845 0.9134 0.3306; neighbours 1 N at 1.33 Å, 3 Rh at 2.08–2.10 Å
Volume 27.0 Å³ per formula unit, formation energy 1.33 eV per formula unit

RhN
Space group Cm (No. 8), 4 atoms in the conventional cell
Cell: a = 5.138 Å, b = 2.946 Å, c = 3.521 Å, β = 128.24 °
Rh ×2 at 0.9959 0.0000 0.9364; neighbours 6 N at 1.99–2.63 Å
N ×2 at 0.0037 0.5000 0.5631; neighbours 6 Rh at 1.99–2.63 Å
Volume 20.9 Å³ per formula unit, formation energy 1.52 eV per formula unit

Sr7RhN6
Space group Pbcn (No. 60), 56 atoms in the conventional cell
Cell: a = 11.444 Å, b = 6.671 Å, c = 13.806 Å
Sr ×8 at 0.0396 0.2295 0.4774; neighbours 5 N at 2.54–3.26 Å
Sr ×8 at 0.2281 0.3584 0.1279; neighbours 5 N at 2.54–3.02 Å
Sr ×8 at 0.2978 0.1081 0.3780; neighbours 5 N at 2.46–2.89 Å
Sr ×4 at 0.0000 0.9391 0.2500; neighbours 4 N at 2.57–2.64 Å
Rh ×4 at 0.0000 0.4303 0.2500; neighbours 4 N at 1.99 Å
N ×8 at 0.1272 0.2442 0.2916; neighbours 1 Rh at 2.00 Å, 5 Sr at 2.46–2.84 Å
N ×8 at 0.1684 0.0982 0.0033; neighbours 6 Sr at 2.54–2.66 Å
N ×8 at 0.4513 0.1184 0.1458; neighbours 1 Rh at 1.99 Å, 6 Sr at 2.54–3.26 Å
Volume 263.5 Å³ per formula unit, formation energy -6.01 eV per formula unit

Sr3RhN3
Space group P6_3/m (No. 176), 14 atoms in the conventional cell
Cell: a = 7.623 Å, c = 5.298 Å
Sr ×6 at 0.9046 0.6345 0.2500; neighbours 5 N at 2.63–2.87 Å
Rh ×2 at 0.6667 0.3333 0.7500; neighbours 3 N at 1.90 Å
N ×6 at 0.8952 0.6000 0.7500; neighbours 1 Rh at 1.90 Å, 5 Sr at 2.63–2.87 Å
Volume 133.3 Å³ per formula unit, formation energy -3.22 eV per formula unit
Same arrangement of atoms: Ba3ScN3, Ba3GaN3, Ba3TaN3, Sr3VN3

Sr3Rh3N5
Space group P-1 (No. 2), 22 atoms in the conventional cell
Cell: a = 6.144 Å, b = 7.678 Å, c = 7.979 Å, α = 100.98 °, β = 104.42 °, γ = 106.86 °
Sr ×2 at 0.2619 0.4199 0.5919; neighbours 6 N at 2.48–2.76 Å
Sr ×2 at 0.3526 0.1230 0.1232; neighbours 6 N at 2.58–3.03 Å
Sr ×2 at 0.2895 0.7784 0.3505; neighbours 6 N at 2.51–2.72 Å
Rh ×2 at 0.1085 0.0069 0.6712; neighbours 4 N at 1.88–2.12 Å
Rh ×2 at 0.2464 0.4737 0.0033; neighbours 3 N at 1.88–2.06 Å
Rh ×2 at 0.9341 0.3099 0.1766; neighbours 3 N at 1.89–1.98 Å
N ×2 at 0.1527 0.2340 0.8373; neighbours 2 Rh at 1.88 Å, 3 Sr at 2.72–2.74 Å
N ×2 at 0.2891 0.4319 0.2546; neighbours 2 Rh at 1.98–2.06 Å, 4 Sr at 2.52–2.76 Å
N ×2 at 0.2490 0.0931 0.4713; neighbours 2 Rh at 2.04–2.12 Å, 4 Sr at 2.48–3.03 Å
N ×2 at 0.6772 0.2476 0.9595; neighbours 2 Rh at 1.90–2.00 Å, 3 Sr at 2.51–2.74 Å
N ×2 at 0.8172 0.2401 0.3611; neighbours 2 Rh at 1.89–2.06 Å, 4 Sr at 2.56–2.78 Å
Volume 167.3 Å³ per formula unit, formation energy -1.42 eV per formula unit